Crystal structures (calculated, ±5 kJ/mol per atom)

Ti8Se3
Space group C2/m (No. 12), 88 atoms in the conventional cell
Cell: a = 25.473 Å, b = 3.427 Å, c = 19.641 Å, β = 122.29 °
Ti ×4; neighbours 4 Se at 2.59–2.62 Å, 2 Ti at 2.86 Å
Ti ×4; neighbours 1 Se at 2.68 Å, 7 Ti at 2.70–2.90 Å
Ti ×4; neighbours 2 Se at 2.65–2.67 Å, 2 Ti at 2.74 Å
Ti ×4; neighbours 3 Se at 2.54–2.60 Å, 4 Ti at 2.78–2.83 Å
Ti ×4; neighbours 1 Se at 2.66 Å, 6 Ti at 2.70–2.83 Å
Ti ×4; neighbours 3 Se at 2.54–2.62 Å, 5 Ti at 2.85–2.87 Å
Ti ×4; neighbours 4 Se at 2.60–2.69 Å, 4 Ti at 2.86 Å
Ti ×4; neighbours 4 Se at 2.59–2.61 Å, 1 Ti at 2.88 Å
Ti ×4; neighbours 2 Se at 2.61 Å, 6 Ti at 2.76–2.90 Å
Ti ×4; neighbours 2 Se at 2.62 Å, 4 Ti at 2.84–2.86 Å
Ti ×4; neighbours 5 Se at 2.63–2.91 Å
Ti ×4; neighbours 2 Se at 2.63–2.71 Å, 2 Ti at 2.83 Å
Ti ×4; neighbours 3 Se at 2.57–2.62 Å, 2 Ti at 2.76 Å
Ti ×4; neighbours 4 Se at 2.59–2.61 Å
Ti ×4; neighbours 4 Se at 2.62 Å
Ti ×4; neighbours 4 Se at 2.59–2.62 Å, 2 Ti at 2.83 Å
Se ×4; neighbours 8 Ti at 2.59–2.67 Å
Se ×4; neighbours 8 Ti at 2.59–2.71 Å
Se ×4; neighbours 8 Ti at 2.59–2.68 Å
Se ×4; neighbours 9 Ti at 2.54–2.91 Å
Se ×4; neighbours 8 Ti at 2.62–2.65 Å
Se ×4; neighbours 7 Ti at 2.57–2.63 Å
Volume 181.2 Å³ per formula unit, formation energy −830 kJ/mol

Ba2MoN3
Space group C2/m (No. 12), 48 atoms in the conventional cell
Cell: a = 11.676 Å, b = 5.982 Å, c = 13.254 Å, β = 90.39 °
Ba ×4; neighbours 7 N at 2.74–3.29 Å
Ba ×4; neighbours 7 N at 2.72–3.19 Å
Ba ×4; neighbours 7 N at 2.75–3.03 Å
Ba ×4; neighbours 7 N at 2.74–3.03 Å
Mo ×4; neighbours 4 N at 1.84–1.90 Å
Mo ×4; neighbours 4 N at 1.84–1.99 Å
N ×8; neighbours 2 Mo at 1.90–1.99 Å, 4 Ba at 2.79–3.29 Å
N ×4; neighbours 1 Mo at 1.84 Å, 5 Ba at 2.75–3.13 Å
N ×4; neighbours 1 Mo at 1.84 Å, 5 Ba at 2.74–3.17 Å
N ×4; neighbours 1 Mo at 1.85 Å, 5 Ba at 2.74–3.03 Å
N ×4; neighbours 1 Mo at 1.90 Å, 5 Ba at 2.72–3.03 Å
Volume 115.7 Å³ per formula unit, formation energy −481 kJ/mol

Nb2SiAs2
Space group Fmmm (No. 69), 20 atoms in the conventional cell
Cell: a = 3.555 Å, b = 4.618 Å, c = 21.677 Å
Nb ×8; neighbours 4 Si at 2.59–2.98 Å, 4 As at 2.65–3.04 Å, 7 Nb at 2.91–3.78 Å
Si ×4; neighbours 8 Nb at 2.59–2.98 Å
As ×8; neighbours 4 Nb at 2.65–3.04 Å
Volume 89.0 Å³ per formula unit, formation energy −131 kJ/mol

NbOF2
Space group Imm2 (No. 44), 8 atoms in the conventional cell
Cell: a = 3.342 Å, b = 8.523 Å, c = 3.885 Å
Nb ×2; neighbours 2 O at 1.79–2.10 Å, 4 F at 2.09 Å
O ×2; neighbours 2 Nb at 1.79–2.10 Å
F ×4; neighbours 2 Nb at 2.09 Å
Volume 55.3 Å³ per formula unit, formation energy −1090 kJ/mol

CoO2
Space group R-3m (No. 166), 9 atoms in the conventional cell
Cell: a = 2.799 Å, c = 13.009 Å
Co ×3; neighbours 6 O at 1.87 Å
O ×6; neighbours 3 Co at 1.87 Å
Volume 29.4 Å³ per formula unit, formation energy −259 kJ/mol
Same arrangement of atoms: MnCl2, MoO2, CoCl2, MgCl2

Li7NiO4F2
Space group P1 (No. 1), 28 atoms in the conventional cell
Cell: a = 5.176 Å, b = 5.627 Å, c = 9.773 Å, α = 76.08 °, β = 86.32 °, γ = 65.86 °
Li ×1; neighbours 2 F at 1.87 Å, 2 O at 1.89–1.95 Å
Li ×1; neighbours 3 O at 1.83–2.02 Å, 1 F at 1.90 Å
Li ×1; neighbours 3 O at 1.87–2.09 Å, 1 F at 1.88 Å
Li ×1; neighbours 3 F at 1.83–1.89 Å, 1 O at 1.93 Å
Li ×1; neighbours 1 F at 1.92 Å, 3 O at 1.97–2.16 Å
Li ×1; neighbours 4 O at 1.93–2.27 Å, 1 F at 1.95 Å
Li ×1; neighbours 4 O at 2.00–2.32 Å, 1 F at 2.03 Å
Li ×1; neighbours 2 F at 1.88–2.01 Å, 2 O at 1.91–2.02 Å
Li ×1; neighbours 3 O at 1.87–1.94 Å, 1 F at 2.03 Å
Li ×1; neighbours 3 O at 1.85–2.00 Å, 1 F at 1.88 Å
Li ×1; neighbours 4 O at 1.86–1.93 Å
Li ×1; neighbours 2 F at 1.78–1.87 Å, 2 O at 2.07–2.09 Å
Li ×1; neighbours 1 F at 1.82 Å, 3 O at 1.84–2.20 Å
Li ×1; neighbours 5 O at 2.03–2.31 Å, 1 F at 2.04 Å
Ni ×1; neighbours 4 O at 1.84–1.87 Å
Ni ×1; neighbours 4 O at 1.81–1.89 Å
O ×1; neighbours 5 Li at 1.87–2.07 Å, 1 Ni at 1.89 Å
O ×1; neighbours 1 Ni at 1.87 Å, 6 Li at 1.91–2.27 Å
O ×1; neighbours 1 Ni at 1.84 Å, 5 Li at 1.89–2.31 Å
O ×1; neighbours 1 Ni at 1.81 Å, 5 Li at 1.93–2.07 Å
O ×1; neighbours 5 Li at 1.83–2.23 Å, 1 Ni at 1.84 Å
O ×1; neighbours 1 Ni at 1.85 Å, 6 Li at 1.89–2.32 Å
O ×1; neighbours 1 Ni at 1.84 Å, 5 Li at 1.85–2.20 Å
O ×1; neighbours 5 Li at 1.84–2.26 Å, 1 Ni at 1.88 Å
F ×1; neighbours 4 Li at 1.83–1.92 Å
F ×1; neighbours 4 Li at 1.78–1.95 Å
F ×1; neighbours 5 Li at 1.87–2.03 Å
F ×1; neighbours 5 Li at 1.82–2.04 Å
Volume 126.0 Å³ per formula unit, formation energy −2903 kJ/mol